Reactions of solids, 0 K (computed)

K2Se + CaTe -> K2Te + CaSe
Formation energies (eV): K2Se -3.84; CaTe -3.79; K2Te -3.56; CaSe -4.63.
ΔE = 1×(-3.56) + 1×(-4.63) − 1×(-3.84) − 1×(-3.79) = -0.56 ± 0.15 eV

6 RbCl + Gd2Se3 -> 3 Rb2Se + 2 GdCl3
Formation energies (eV): RbCl -4.519; Gd2Se3 -10.823; Rb2Se -3.748; GdCl3 -10.527.
ΔE = 3×(-3.748) + 2×(-10.527) − 6×(-4.519) − 1×(-10.823) ≈ 5.64 ± 0.5 eV

* * *

Be3N2 + Gd2Se3 -> 3 BeSe + 2 GdN
Formation energies (kcal/mol): Be3N2 -143.6; Gd2Se3 -249.6; BeSe -48.6; GdN -80.6.
ΔE = 3×(-48.6) + 2×(-80.6) − 1×(-143.6) − 1×(-249.6) ≈ 86 ± 8 kcal/mol

3 Cs2S + Nd2Se3 -> 3 Cs2Se + Nd2S3
Formation energies (kcal/mol): Cs2S -86; Nd2Se3 -254; Cs2Se -89; Nd2S3 -279.
ΔE = 3×(-89) + 1×(-279) − 3×(-86) − 1×(-254) = -34 ± 10 kcal/mol

2 LiI + SrO -> Li2O + SrI2
Formation energies (kcal/mol): LiI -65; SrO -142; Li2O -144; SrI2 -136.
ΔE = 1×(-144) + 1×(-136) − 2×(-65) − 1×(-142) = -8 ± 2 kcal/mol

K2O + 2 CsBr -> 2 KBr + Cs2O
Formation energies (kcal/mol): K2O -83.7; CsBr -95.6; KBr -92.5; Cs2O -81.1.
ΔE = 2×(-92.5) + 1×(-81.1) − 1×(-83.7) − 2×(-95.6) ≈ 9 ± 3 kcal/mol

3 Li2S + 2 ScBr3 -> 6 LiBr + Sc2S3
Formation energies (kcal/mol): Li2S -106.9; ScBr3 -169.9; LiBr -82.4; Sc2S3 -255.4.
ΔE = 6×(-82.4) + 1×(-255.4) − 3×(-106.9) − 2×(-169.9) ≈ -89 ± 9 kcal/mol

3 Na2Te + 2 ScBr3 -> 6 NaBr + Sc2Te3
Formation energies (kcal/mol): Na2Te -77; ScBr3 -170; NaBr -85; Sc2Te3 -165.
ΔE = 6×(-85) + 1×(-165) − 3×(-77) − 2×(-170) = -104 ± 12 kcal/mol

3 Cs2S + 2 ScI3 -> 6 CsI + Sc2S3
Formation energies (kcal/mol): Cs2S -86.3; ScI3 -119.8; CsI -83.2; Sc2S3 -255.4.
ΔE = 6×(-83.2) + 1×(-255.4) − 3×(-86.3) − 2×(-119.8) ≈ -256 ± 9 kcal/mol

Ca3N2 + 2 LaCl3 -> 3 CaCl2 + 2 LaN
Formation energies (kcal/mol): Ca3N2 -97.2; LaCl3 -257.1; CaCl2 -191.4; LaN -65.1.
ΔE = 3×(-191.4) + 2×(-65.1) − 1×(-97.2) − 2×(-257.1) ≈ -93 ± 10 kcal/mol

* * *

2 NaBr + SrI2 -> 2 NaI + SrBr2
Formation energies (kJ/mol): NaBr -355; SrI2 -568; NaI -290; SrBr2 -710.
ΔE = 2×(-290) + 1×(-710) − 2×(-355) − 1×(-568) = -12 ± 5 kJ/mol

AlI3 + LuF3 -> AlF3 + LuI3
Formation energies (kJ/mol): AlI3 -303; LuF3 -1683; AlF3 -1515; LuI3 -558.
ΔE = 1×(-1515) + 1×(-558) − 1×(-303) − 1×(-1683) = -87 ± 6 kJ/mol

K2Se + CdCl2 -> 2 KCl + CdSe
Formation energies (kJ/mol): K2Se -371; CdCl2 -394; KCl -437; CdSe -145.
ΔE = 2×(-437) + 1×(-145) − 1×(-371) − 1×(-394) = -254 ± 17 kJ/mol

4 Ag3N + 3 HfI4 -> 12 AgI + Hf3N4
Formation energies (kJ/mol): Ag3N 318.66; HfI4 -496.26; AgI -62.28; Hf3N4 -1191.00.
ΔE = 12×(-62.28) + 1×(-1191.00) − 4×(318.66) − 3×(-496.26) ≈ -1724 ± 100 kJ/mol

2 Li2O + ZrI4 -> 4 LiI + ZrO2
Formation energies (kJ/mol): Li2O -601; ZrI4 -498; LiI -272; ZrO2 -1100.
ΔE = 4×(-272) + 1×(-1100) − 2×(-601) − 1×(-498) = -488 ± 18 kJ/mol

Li2O + BeF2 -> 2 LiF + BeO
Formation energies (kJ/mol): Li2O -601.0; BeF2 -1035.1; LiF -619.8; BeO -610.8.
ΔE = 2×(-619.8) + 1×(-610.8) − 1×(-601.0) − 1×(-1035.1) ≈ -214 ± 10 kJ/mol

* * *

Rb2Se + BeTe → Rb2Te + BeSe   −18 ± 3 kcal/mol
2 BeBr2 + HfI4 → 2 BeI2 + HfBr4   18 ± 1.8 kcal/mol
3 CaO + 2 AlBr3 → 3 CaBr2 + Al2O3   −191 ± 5 kcal/mol
K2Te + ZnI2 → 2 KI + ZnTe   −51 ± 4 kcal/mol
4 LiBr + ZrSe2 → 2 Li2Se + ZrBr4   67 ± 8 kcal/mol
3 K2Te + 2 GaF3 → 6 KF + Ga2Te3   −73 ± 12 kcal/mol
4 AlI3 + 3 HfF4 → 4 AlF3 + 3 HfI4   −123 ± 5 kcal/mol
6 KF + Ga2Se3 → 3 K2Se + 2 GaF3   92 ± 12 kcal/mol

* * *

2 CsBr + SrI2 ⟶ 2 CsI + SrBr2
Formation energies (kcal/mol): CsBr -95.6; SrI2 -135.7; CsI -83.2; SrBr2 -169.7.
ΔE = 2×(-83.2) + 1×(-169.7) − 2×(-95.6) − 1×(-135.7) ≈ -9 ± 1.2 kcal/mol

2 AgI + MgTe ⟶ Ag2Te + MgI2
Formation energies (kcal/mol): AgI -15; MgTe -50; Ag2Te -8; MgI2 -88.
ΔE = 1×(-8) + 1×(-88) − 2×(-15) − 1×(-50) = -16 ± 4 kcal/mol

2 Y2Se3 + 3 HfF4 ⟶ 4 YF3 + 3 HfSe2
Formation energies (kcal/mol): Y2Se3 -253.3; HfF4 -463.9; YF3 -414.5; HfSe2 -106.2.
ΔE = 4×(-414.5) + 3×(-106.2) − 2×(-253.3) − 3×(-463.9) ≈ -78 ± 17 kcal/mol

* * *

3 Cs2S + 2 LaI3 = 6 CsI + La2S3   -861 ± 40 kJ/mol
2 Sc2Te3 + Zr3N4 = 4 ScN + 3 ZrTe2   -22 ± 60 kJ/mol
3 SrF2 + Al2Se3 = 3 SrSe + 2 AlF3   -205 ± 40 kJ/mol
3 Li2O + 2 YI3 = 6 LiI + Y2O3   -491 ± 30 kJ/mol